## Relaxed crystal structure (computed, ±5 kJ/mol per atom)

YCuAu2
Space group R-3m (No. 166), 12 atoms in the conventional cell
Cell: a = 4.448 Å, c = 13.303 Å
Y ×3 at 0.3333 0.6667 0.6667
Cu ×3 at 0.0000 0.0000 0.5000
Au ×6 at 0.6667 0.3333 0.5552
Volume 76.0 Å³ per formula unit, formation energy -201 kJ/mol